PrV2O2 polymorphs (computed, from a machine-learned potential, ±3 kJ/mol)

a) P1, 75.1 Å³ per formula unit, energy above the lowest 53.4 kJ/mol
   Pr: 4 to 6 O at 2.22–2.78 Å
   V: 1 to 4 O at 1.86–2.14 Å, 3 to 6 V at 2.19–2.87 Å
   O: 1 to 3 V at 1.86–2.14 Å, 1 to 3 Pr at 2.22–2.78 Å

b) P1, 68.6 Å³ per formula unit, energy above the lowest 0.0 kJ/mol
   Pr: 4 to 7 O at 2.29–3.27 Å
   V: 2 to 4 O at 1.93–2.19 Å, 3 to 6 V at 2.28–2.87 Å
   O: 1 to 4 V at 1.93–2.19 Å, 2 to 4 Pr at 2.29–3.27 Å

* * *

PrVSb3 polymorphs

A) P1, 126.3 Å³ per formula unit, relative energy 119.8 kJ/mol; a = 6.968 Å, b = 8.277 Å, c = 8.924 Å, α = 80.8 °, β = 85.0 °, γ = 86.0 °
   Pr: 10 to 11 Sb at 3.12–4.27 Å, 1 to 5 V at 3.23–4.42 Å, 2 to 4 Pr at 4.14–4.91 Å
   V: 2 to 3 V at 2.51–2.98 Å, 5 to 6 Sb at 2.63–3.03 Å, 2 to 4 Pr at 3.23–4.42 Å
   Sb: 0 to 4 V at 2.63–3.03 Å, 1 to 4 Sb at 2.86–3.30 Å, 3 to 4 Pr at 3.12–4.27 Å
B) P2_1/m, 123.7 Å³ per formula unit, relative energy 107.6 kJ/mol; a = 7.836 Å, b = 6.129 Å, c = 10.486 Å, β = 100.7 °
   Pr: 8 to 9 Sb at 3.17–3.90 Å, 2 V at 3.50–3.55 Å, 3 to 5 Pr at 4.09–4.81 Å
   V: 2 V at 2.57–3.55 Å, 6 Sb at 2.73–2.87 Å, 2 Pr at 3.50–3.55 Å
   Sb: 1 to 4 V at 2.73–2.87 Å, 0 to 3 Sb at 2.79–3.18 Å, 1 to 4 Pr at 3.17–3.90 Å
C) Pbcm, 121.2 Å³ per formula unit, relative energy 0.0 kJ/mol; a = 13.048 Å, b = 6.198 Å, c = 5.993 Å
   Pr: 9 Sb at 3.22–3.35 Å, 2 V at 3.58 Å, 4 Pr at 4.28–4.34 Å
   V: 6 Sb at 2.70–2.73 Å, 2 V at 3.00 Å, 2 Pr at 3.58 Å
   Sb: 1 to 4 Sb at 3.00–3.12 Å, 1 to 4 Pr at 3.22–3.35 Å, 0 to 4 V at 2.70–2.73 Å

* * *

PrY polymorphs (±0.3 kcal/mol)

1) P-6m2, 66.8 Å³ per formula unit, energy above the lowest 1.2 kcal/mol
   Pr: 6 Y at 3.60 Å, 6 Pr at 3.63 Å
   Y: 6 Pr at 3.60 Å, 6 Y at 3.63 Å
2) R3m, 66.1 Å³ per formula unit, energy above the lowest 0.0 kcal/mol
   Pr: 3 Y at 3.58 Å, 9 Pr at 3.62–3.64 Å
   Pr: 6 Y at 3.58 Å, 6 Pr at 3.62 Å
   Pr: 3 Y at 3.59 Å, 9 Pr at 3.62–3.64 Å
   Y: 9 Y at 3.53–3.62 Å, 3 Pr at 3.59 Å
   Y: 6 Pr at 3.58 Å, 6 Y at 3.62 Å
   Y: 9 Y at 3.53–3.62 Å, 3 Pr at 3.58 Å